# Numbers of Se neighbours of Pd, 102 sites with Se alone (computed)

| neighbours | share |
| --- | --- |
| 4 | 52% |
| 2 | 25% |
| 3 | 15% |
| 5 | 5% |
| 6 | 3% |
| other | 1% |

# Numbers of F neighbours of Pr, 40 sites with F alone

{"neighbours": "6", "share": "40%"}
{"neighbours": "8", "share": "28%"}
{"neighbours": "9", "share": "25%"}
{"neighbours": "11", "share": "8%"}

# Numbers of O neighbours of Pr, 1351 sites with O alone

neighbours  share
8           25%
6           22%
12          19%
9           15%
7           8%
10          7%
11          2%
other       1%

# Numbers of S neighbours of Pr, 251 sites with S alone

neighbours	share
8	71%
7	13%
9	9%
6	8%

# Numbers of Cl neighbours of Pt, 45 sites with Cl alone

neighbours,share
1,2%
4,38%
5,2%
6,58%

# Numbers of I neighbours of Pt, 33 sites with I alone

neighbours: 1, 4, 5, 6
share: 3%, 21%, 21%, 55%